## Polymorphs of Li3CrCPO7 (calculated, machine-learned potential, ±2 kcal/mol)

A) P1, 132.4 Å³ per formula unit, energy above the lowest 1.4 kcal/mol; a = 6.297 Å, b = 8.642 Å, c = 9.855 Å, α = 97.3 °, β = 92.4 °, γ = 94.4 °
   Li: 4 to 5 O at 1.86–2.28 Å
   Cr: 5 to 6 O at 1.99–2.48 Å
   P: 4 O at 1.51–1.58 Å
   C: 3 O at 1.26–1.32 Å
   O: 0 to 1 C at 1.26–1.32 Å, 0 to 4 Li at 1.86–2.28 Å, 0 to 2 Cr at 1.99–2.48 Å, 0 to 1 P at 1.51–1.58 Å

B) P1, 133.8 Å³ per formula unit, energy above the lowest 0.0 kcal/mol; a = 4.885 Å, b = 8.626 Å, c = 12.783 Å, α = 90.4 °, β = 90.0 °, γ = 96.7 °
   Li: 4 to 5 O at 1.89–2.39 Å
   Cr: 5 O at 1.99–2.46 Å
   P: 4 O at 1.51–1.56 Å
   C: 3 O at 1.26–1.31 Å
   O: 0 to 1 C at 1.26–1.31 Å, 1 to 3 Li at 1.89–2.39 Å, 0 to 2 Cr at 1.99–2.46 Å, 0 to 1 P at 1.51–1.56 Å

C) P-1, 136.1 Å³ per formula unit, energy above the lowest 1.8 kcal/mol; a = 5.012 Å, b = 6.369 Å, c = 8.546 Å, α = 90.2 °, β = 94.1 °, γ = 90.1 °
   Li: 4 to 5 O at 1.86–2.29 Å
   Cr: 5 O at 2.00–2.40 Å
   P: 4 O at 1.52–1.54 Å
   C: 3 O at 1.26–1.30 Å
   O: 0 to 1 P at 1.52–1.54 Å, 1 to 3 Li at 1.86–2.29 Å, 0 to 1 Cr at 2.00–2.40 Å, 0 to 1 C at 1.26–1.30 Å

D) P2_1, 130.2 Å³ per formula unit, energy above the lowest 5.6 kcal/mol; a = 4.845 Å, b = 6.385 Å, c = 8.444 Å, β = 94.4 °
   Li: 4 to 5 O at 1.86–2.43 Å
   Cr: 6 O at 2.03–2.55 Å
   P: 4 O at 1.53–1.54 Å
   C: 3 O at 1.26–1.31 Å
   O: 0 to 1 C at 1.26–1.31 Å, 1 to 3 Li at 1.86–2.43 Å, 0 to 1 Cr at 2.03–2.55 Å, 0 to 1 P at 1.53–1.54 Å